## Crystal structures (computed, ±0.05 eV/atom)

Dy4B4O11F2
Space group C2/c (No. 15), 84 atoms in the conventional cell
Cell: a = 13.410 Å, b = 4.574 Å, c = 13.593 Å, β = 91.30 °
Dy ×8 at 0.0585 0.5184 0.8700; neighbours 9 O at 2.32–2.74 Å, 1 F at 2.41 Å
Dy ×8 at 0.2802 0.0159 0.8699; neighbours 6 O at 2.25–2.42 Å, 3 F at 2.44–2.83 Å
B ×8 at 0.4067 0.4759 0.7867; neighbours 4 O at 1.41–1.56 Å
B ×8 at 0.0962 0.9566 0.0233; neighbours 3 O at 1.36–1.39 Å
O ×8 at 0.4123 0.3633 0.8950; neighbours 2 B at 1.39–1.56 Å, 2 Dy at 2.40–2.55 Å
O ×8 at 0.1758 0.8150 0.7569; neighbours 1 B at 1.44 Å, 3 Dy at 2.25–2.61 Å
O ×8 at 0.0790 0.6645 0.0333; neighbours 1 B at 1.36 Å, 3 Dy at 2.33–2.44 Å
O ×4 at 0.0000 0.8417 0.7500; neighbours 2 B at 1.49 Å, 2 Dy at 2.32 Å
O ×8 at 0.1157 0.0638 0.9321; neighbours 1 B at 1.36 Å, 3 Dy at 2.36–2.74 Å
O ×8 at 0.4025 0.7835 0.7768; neighbours 1 B at 1.41 Å, 3 Dy at 2.34–2.65 Å
F ×8 at 0.2313 0.5293 0.9233; neighbours 4 Dy at 2.41–2.83 Å
Volume 208.4 Å³ per formula unit, formation energy -3.493 eV/atom

LiFe2C2O7
Space group P2_1/c (No. 14), 48 atoms in the conventional cell
Cell: a = 10.018 Å, b = 5.622 Å, c = 10.084 Å, β = 116.96 °
Li ×4 at 0.9918 0.3535 0.1773; neighbours 4 O at 1.91–2.03 Å
Fe ×4 at 0.6487 0.6091 0.0748; neighbours 6 O at 1.98–2.12 Å
Fe ×4 at 0.4691 0.6093 0.7167; neighbours 6 O at 2.00–2.38 Å
C ×4 at 0.7410 0.1197 0.1866; neighbours 3 O at 1.24–1.31 Å
C ×4 at 0.8052 0.7465 0.9548; neighbours 3 O at 1.22–1.35 Å
O ×4 at 0.5388 0.3979 0.9023; neighbours 4 Fe at 1.98–2.05 Å
O ×4 at 0.6502 0.9424 0.1651; neighbours 1 C at 1.30 Å, 2 Fe at 2.08–2.12 Å
O ×4 at 0.8826 0.7025 0.3943; neighbours 1 C at 1.22 Å, 1 Li at 1.91 Å
O ×4 at 0.6645 0.8254 0.9100; neighbours 1 C at 1.35 Å, 3 Fe at 2.10–2.38 Å
O ×4 at 0.8625 0.0967 0.1826; neighbours 1 C at 1.24 Å, 2 Li at 1.96–2.03 Å
O ×4 at 0.6976 0.1751 0.7140; neighbours 1 C at 1.31 Å, 2 Fe at 2.03–2.11 Å
O ×4 at 0.1564 0.1023 0.4320; neighbours 1 C at 1.31 Å, 1 Li at 1.97 Å, 1 Fe at 1.98 Å
Volume 126.6 Å³ per formula unit, formation energy -1.657 eV/atom

KCrN
Space group Cm (No. 8), 6 atoms in the conventional cell
Cell: a = 5.532 Å, b = 3.190 Å, c = 5.921 Å, β = 90.62 °
K ×2 at 0.4717 0.5000 0.9914; neighbours 3 N at 2.82 Å
Cr ×2 at 0.1434 0.5000 0.4497; neighbours 3 N at 1.93 Å
N ×2 at 0.3090 0.0000 0.3530; neighbours 3 Cr at 1.93 Å, 3 K at 2.82 Å
Volume 52.2 Å³ per formula unit, formation energy 0.085 eV/atom

LiSnP4O12
Space group P2_1 (No. 4), 36 atoms in the conventional cell
Cell: a = 7.031 Å, b = 9.698 Å, c = 7.259 Å, β = 101.65 °
Li ×2 at 0.6976 0.5560 0.1985; neighbours 4 O at 1.86–2.21 Å
Sn ×2 at 0.7162 0.3443 0.7768; neighbours 6 O at 2.06–2.67 Å
P ×2 at 0.5845 0.0927 0.4138; neighbours 4 O at 1.48–1.57 Å
P ×2 at 0.5682 0.7809 0.9091; neighbours 4 O at 1.46–1.61 Å
P ×2 at 0.9859 0.0093 0.4304; neighbours 4 O at 1.46–1.60 Å
P ×2 at 0.9358 0.6534 0.9030; neighbours 4 O at 1.49–1.59 Å
O ×2 at 0.5579 0.1626 0.2152; neighbours 2 P at 1.57–1.61 Å
O ×2 at 0.5871 0.7342 0.1075; neighbours 1 P at 1.49 Å, 1 Li at 1.95 Å, 1 Sn at 2.67 Å
O ×2 at 0.6363 0.1955 0.5669; neighbours 1 P at 1.48 Å, 1 Sn at 2.09 Å
O ×2 at 0.4866 0.9168 0.8522; neighbours 1 P at 1.46 Å, 1 Li at 1.86 Å
O ×2 at 0.7568 0.9906 0.4061; neighbours 2 P at 1.57–1.59 Å
O ×2 at 0.5889 0.5050 0.5782; neighbours 1 P at 1.50 Å, 1 Sn at 2.19 Å
O ×2 at 0.7757 0.7696 0.8484; neighbours 2 P at 1.59–1.61 Å
O ×2 at 0.8423 0.5246 0.9576; neighbours 1 P at 1.50 Å, 1 Li at 2.21 Å, 1 Sn at 2.26 Å
O ×2 at 0.0734 0.0480 0.6226; neighbours 1 P at 1.46 Å, 1 Li at 1.86 Å
O ×2 at 0.8964 0.2055 0.9563; neighbours 1 P at 1.49 Å, 1 Sn at 2.11 Å
O ×2 at 0.9979 0.1355 0.2905; neighbours 2 P at 1.58–1.60 Å
O ×2 at 0.0471 0.8801 0.3432; neighbours 1 P at 1.50 Å, 1 Sn at 2.06 Å
Volume 242.4 Å³ per formula unit, formation energy -2.288 eV/atom

ZrB2
Space group P6/mmm (No. 191), 3 atoms in the conventional cell
Cell: a = 3.160 Å, c = 3.518 Å
Zr ×1 at 0.0000 0.0000 0.0000; neighbours 12 B at 2.53 Å, 8 Zr at 3.16–3.52 Å
B ×2 at 0.3333 0.6667 0.5000; neighbours 3 B at 1.82 Å, 6 Zr at 2.53 Å
Volume 30.4 Å³ per formula unit, formation energy -1.080 eV/atom
Same arrangement of atoms: MgB2, LuB2, TbB2, TmB2

LuFe5P3
Space group Pnma (No. 62), 36 atoms in the conventional cell
Cell: a = 11.814 Å, b = 3.632 Å, c = 10.221 Å
Lu ×4 at 0.2055 0.2500 0.5797; neighbours 6 P at 2.75–2.82 Å, 12 Fe at 2.93–3.59 Å, 2 Lu at 3.63 Å
Fe ×4 at 0.4884 0.2500 0.7071; neighbours 5 P at 2.28–2.56 Å, 8 Fe at 2.58–2.75 Å, 2 Lu at 3.37–3.59 Å
Fe ×4 at 0.9891 0.2500 0.4059; neighbours 4 P at 2.24–2.29 Å, 5 Fe at 2.55–2.74 Å, 3 Lu at 2.93–3.11 Å
Fe ×4 at 0.6751 0.2500 0.2205; neighbours 4 P at 2.19–2.34 Å, 5 Fe at 2.54–2.75 Å, 3 Lu at 3.08 Å
Fe ×4 at 0.2002 0.2500 0.8755; neighbours 4 P at 2.29 Å, 5 Fe at 2.54–2.64 Å, 3 Lu at 2.98–3.02 Å
Fe ×4 at 0.4332 0.2500 0.4629; neighbours 4 P at 2.18–2.23 Å, 7 Fe at 2.52–2.68 Å, 1 Lu at 2.94 Å
P ×4 at 0.6148 0.2500 0.4232; neighbours 7 Fe at 2.18–2.56 Å, 2 Lu at 2.79 Å
P ×4 at 0.3685 0.2500 0.2633; neighbours 7 Fe at 2.18–2.50 Å, 2 Lu at 2.75 Å
P ×4 at 0.8924 0.2500 0.5990; neighbours 7 Fe at 2.28–2.34 Å, 2 Lu at 2.82 Å
Volume 109.7 Å³ per formula unit, formation energy -0.710 eV/atom

PbLa2Mn3O9
Space group P-3c1 (No. 165), 30 atoms in the conventional cell
Cell: a = 5.492 Å, c = 13.279 Å
La ×4 at 0.3333 0.6667 0.0858; neighbours 12 O at 2.48–3.02 Å
Mn ×2 at 0.0000 0.0000 0.5000; neighbours 6 O at 1.95 Å
Mn ×4 at 0.3333 0.6667 0.8335; neighbours 6 O at 1.95 Å
Pb ×2 at 0.0000 0.0000 0.7500; neighbours 12 O at 2.53–2.96 Å
O ×6 at 0.5392 0.5392 0.2500; neighbours 2 Mn at 1.95 Å, 2 Pb at 2.53–2.96 Å, 2 La at 2.70 Å
O ×12 at 0.7806 0.6585 0.5790; neighbours 2 Mn at 1.95 Å, 3 La at 2.48–3.02 Å, 1 Pb at 2.80 Å
Volume 173.5 Å³ per formula unit, formation energy -2.536 eV/atom
Same arrangement of atoms: Sr2NdMn3O9, SrLa2Mn3O9, CaLa2Mn3O9, BaLa2Mn3O9

Li3TiP2O8
Space group P2_1/c (No. 14), 56 atoms in the conventional cell
Cell: a = 4.927 Å, b = 17.781 Å, c = 7.709 Å, β = 126.59 °
Li ×4 at 0.6399 0.7005 0.8191; neighbours 4 O at 1.97–2.17 Å
Li ×4 at 0.2854 0.8838 0.5006; neighbours 5 O at 1.98–2.20 Å
Li ×4 at 0.9921 0.0603 0.2884; neighbours 5 O at 1.94–2.25 Å
Ti ×4 at 0.8259 0.8738 0.0183; neighbours 6 O at 2.03–2.09 Å
P ×4 at 0.1301 0.7161 0.2976; neighbours 4 O at 1.51–1.55 Å
P ×4 at 0.5158 0.5358 0.7321; neighbours 4 O at 1.50–1.56 Å
O ×4 at 0.1497 0.1992 0.1738; neighbours 1 P at 1.55 Å, 1 Ti at 2.03 Å, 1 Li at 2.05 Å
O ×4 at 0.4757 0.6921 0.5030; neighbours 1 P at 1.54 Å, 1 Ti at 2.03 Å, 1 Li at 2.07 Å
O ×4 at 0.1788 0.4395 0.2664; neighbours 1 P at 1.56 Å, 1 Ti at 2.04 Å, 2 Li at 2.20–2.25 Å
O ×4 at 0.0536 0.6733 0.1041; neighbours 1 P at 1.51 Å, 3 Li at 1.97–2.24 Å
O ×4 at 0.8159 0.0656 0.9721; neighbours 1 P at 1.54 Å, 1 Ti at 2.03 Å, 1 Li at 2.05 Å
O ×4 at 0.4318 0.0649 0.5673; neighbours 1 P at 1.50 Å, 2 Li at 1.94–1.98 Å
O ×4 at 0.1598 0.8018 0.2732; neighbours 1 P at 1.55 Å, 2 Li at 2.07–2.17 Å, 1 Ti at 2.09 Å
O ×4 at 0.5174 0.4483 0.7248; neighbours 1 P at 1.56 Å, 2 Li at 2.07–2.09 Å, 1 Ti at 2.09 Å
Volume 135.6 Å³ per formula unit, formation energy -2.752 eV/atom

* * *

## Crystal structures (±0.05 eV per atom)

TbZnGe
Space group P6_3/mmc (No. 194), 12 atoms in the conventional cell
Cell: a = 4.200 Å, c = 15.625 Å
Tb ×2 at 0.0000 0.0000 0.7500; neighbours 6 Zn at 2.93 Å, 6 Ge at 3.22 Å, 8 Tb at 3.91–4.20 Å
Tb ×2 at 0.0000 0.0000 0.5000; neighbours 6 Ge at 3.02 Å, 6 Zn at 3.32 Å, 8 Tb at 3.91–4.20 Å
Zn ×4 at 0.6667 0.3333 0.6451; neighbours 3 Ge at 2.47 Å, 6 Tb at 2.93–3.32 Å
Ge ×4 at 0.6667 0.3333 0.1149; neighbours 3 Zn at 2.47 Å, 6 Tb at 3.02–3.22 Å
Volume 59.7 Å³ per formula unit, formation energy -2.29 eV per formula unit
Same arrangement of atoms: TmNiAs, TmZnGe, GdZnGe, SmZnGe

---

LiSrAlO3
Space group P4mm (No. 99), 6 atoms in the conventional cell
Cell: a = 3.598 Å, c = 5.247 Å
Sr ×1 at 0.0000 0.0000 0.9281; neighbours 8 O at 2.70–2.72 Å
Li ×1 at 0.0000 0.0000 0.4541; neighbours 4 O at 1.85 Å
Al ×1 at 0.5000 0.5000 0.4432; neighbours 5 O at 1.81–1.87 Å
O ×2 at 0.0000 0.5000 0.5384; neighbours 2 Li at 1.85 Å, 2 Al at 1.87 Å, 2 Sr at 2.72 Å
O ×1 at 0.5000 0.5000 0.0979; neighbours 1 Al at 1.81 Å, 4 Sr at 2.70 Å
Volume 67.9 Å³ per formula unit, formation energy -17.33 eV per formula unit